Relaxed crystal structures (calculated, ±1.2 kcal/mol per atom)

LiSeO3
Space group P2_12_12_1 (No. 19), 20 atoms in the conventional cell
Cell: a = 5.047 Å, b = 5.446 Å, c = 10.838 Å
Li ×4; neighbours 4 O at 1.91–1.96 Å
Se ×4; neighbours 3 O at 1.64 Å
O ×4; neighbours 1 Se at 1.66 Å, 2 Li at 1.92–1.96 Å
O ×4; neighbours 1 Se at 1.64 Å, 1 Li at 1.95 Å
O ×4; neighbours 1 Se at 1.64 Å, 1 Li at 1.91 Å
Volume 74.5 Å³ per formula unit, formation energy -129 kcal/mol

Li3CuFe4O8
Space group C2/m (No. 12), 32 atoms in the conventional cell
Cell: a = 10.169 Å, b = 5.876 Å, c = 5.908 Å, β = 125.39 °
Li ×4; neighbours 6 O at 2.11–2.17 Å
Li ×2; neighbours 6 O at 2.03–2.19 Å
Fe ×2; neighbours 6 O at 2.03–2.05 Å
Fe ×2; neighbours 6 O at 2.11 Å
Fe ×4; neighbours 6 O at 2.01–2.05 Å
Cu ×2; neighbours 6 O at 1.96–2.14 Å
O ×4; neighbours 1 Cu at 1.96 Å, 2 Fe at 2.01 Å, 3 Li at 2.17–2.19 Å
O ×8; neighbours 3 Fe at 2.02–2.12 Å, 2 Li at 2.03–2.12 Å, 1 Cu at 2.14 Å
O ×4; neighbours 4 Fe at 2.03–2.11 Å, 2 Li at 2.11 Å
Volume 143.9 Å³ per formula unit, formation energy -636 kcal/mol

Zr2Ni7
Space group C2/m (No. 12), 18 atoms in the conventional cell
Cell: a = 4.668 Å, b = 8.178 Å, c = 6.272 Å, β = 106.06 °
Zr ×4; neighbours 14 Ni at 2.71–2.88 Å, 3 Zr at 3.28–3.98 Å
Ni ×2; neighbours 8 Ni at 2.35–2.47 Å, 4 Zr at 2.83–2.87 Å
Ni ×8; neighbours 8 Ni at 2.41–2.71 Å, 4 Zr at 2.71–2.77 Å
Ni ×4; neighbours 8 Ni at 2.33–2.48 Å, 4 Zr at 2.86–2.88 Å
Volume 115.1 Å³ per formula unit, formation energy -91 kcal/mol

Li5FeS4
Space group Pbca (No. 61), 80 atoms in the conventional cell
Cell: a = 11.066 Å, b = 11.309 Å, c = 11.300 Å
Li ×8; neighbours 4 S at 2.38–2.54 Å
Li ×8; neighbours 4 S at 2.40–2.51 Å
Li ×8; neighbours 4 S at 2.40–2.46 Å
Li ×8; neighbours 4 S at 2.38–2.49 Å
Li ×8; neighbours 4 S at 2.42–2.48 Å
Fe ×8; neighbours 4 S at 2.27–2.29 Å
S ×8; neighbours 1 Fe at 2.27 Å, 5 Li at 2.40–2.54 Å
S ×8; neighbours 1 Fe at 2.29 Å, 5 Li at 2.38–2.49 Å
S ×8; neighbours 1 Fe at 2.28 Å, 5 Li at 2.38–2.45 Å
S ×8; neighbours 1 Fe at 2.28 Å, 5 Li at 2.43–2.46 Å
Volume 176.8 Å³ per formula unit, formation energy -291 kcal/mol